Crystal structures (computed, ±6 kJ/mol per atom)

### Ca12Be17O29
Space group F-43m (No. 216), 232 atoms in the conventional cell
Cell: a = 13.941 Å
Ca ×24 at 0.2500 0.5435 0.2500
Ca ×24 at 0.5000 0.7461 0.5000
Be ×16 at 0.9059 0.4059 0.5941
Be ×16 at 0.4083 0.4083 0.4083
Be ×16 at 0.9249 0.4249 0.4249
Be ×4 at 0.2500 0.7500 0.2500
Be ×16 at 0.3877 0.6123 0.3877
O ×48 at 0.9993 0.3641 0.8641
O ×16 at 0.1809 0.6809 0.1809
O ×4 at 0.0000 0.5000 0.5000
O ×48 at 0.9992 0.6365 0.3635
Volume 677.4 Å³ per formula unit, formation energy -17847 kJ/mol

### CrU2N3
Space group Immm (No. 71), 12 atoms in the conventional cell
Cell: a = 3.270 Å, b = 3.740 Å, c = 12.333 Å
U ×4 at 0.0000 0.0000 0.6456
Cr ×2 at 0.0000 0.0000 0.0000
N ×4 at 0.0000 0.0000 0.8318
N ×2 at 0.0000 0.5000 0.0000
Volume 75.4 Å³ per formula unit, formation energy -760 kJ/mol

### NiSeO10
Space group P1 (No. 1), 48 atoms in the conventional cell
Cell: a = 6.146 Å, b = 6.243 Å, c = 18.010 Å, α = 89.04 °, β = 89.88 °, γ = 89.54 °
Ni ×1 at 0.2384 0.1094 0.2317
Ni ×1 at 0.8423 0.9666 0.6971
Ni ×1 at 0.7330 0.4883 0.5154
Ni ×1 at 0.3674 0.6091 0.0480
Se ×1 at 0.7161 0.2976 0.2678
Se ×1 at 0.3397 0.4771 0.8819
Se ×1 at 0.2130 0.3118 0.4717
Se ×1 at 0.8850 0.8242 0.0222
O ×1 at 0.2204 0.8137 0.2929
O ×1 at 0.5534 0.9324 0.7437
O ×1 at 0.8625 0.6434 0.5928
O ×1 at 0.2581 0.3741 0.1047
O ×1 at 0.3748 0.9523 0.1548
O ×1 at 0.7522 0.2267 0.6425
O ×1 at 0.6925 0.8093 0.4619
O ×1 at 0.9146 0.0999 0.8405
O ×1 at 0.1158 0.2737 0.3076
O ×1 at 0.9577 0.7151 0.7455
O ×1 at 0.4650 0.5292 0.5583
O ×1 at 0.6392 0.5489 0.0881
O ×1 at 0.9713 0.0539 0.1913
O ×1 at 0.1619 0.0127 0.6507
O ×1 at 0.6148 0.3387 0.4366
O ×1 at 0.4776 0.8273 0.9857
O ×1 at 0.6108 0.8336 0.4015
O ×1 at 0.9403 0.1555 0.7747
O ×1 at 0.8043 0.2171 0.5729
O ×1 at 0.2573 0.8009 0.1302
O ×1 at 0.3014 0.3819 0.1741
O ×1 at 0.7379 0.7996 0.6139
O ×1 at 0.0585 0.7668 0.3274
O ×1 at 0.5476 0.8880 0.8104
O ×1 at 0.9092 0.1868 0.3293
O ×1 at 0.9165 0.6872 0.8131
O ×1 at 0.3487 0.3339 0.5584
O ×1 at 0.7469 0.7425 0.1046
O ×1 at 0.8549 0.2498 0.1827
O ×1 at 0.2540 0.8684 0.6188
O ×1 at 0.4102 0.4341 0.4151
O ×1 at 0.6856 0.7580 0.9567
O ×1 at 0.6690 0.5467 0.2717
O ×1 at 0.4177 0.3806 0.9621
O ×1 at 0.0164 0.4865 0.4646
O ×1 at 0.0728 0.6496 0.0006
O ×1 at 0.5216 0.1262 0.2805
O ×1 at 0.4380 0.3371 0.8159
O ×1 at 0.1681 0.0638 0.4633
O ×1 at 0.9455 0.0698 0.0240
Volume 172.8 Å³ per formula unit, formation energy -166 kJ/mol

### LiHoSn2
Space group Fm-3m (No. 225), 16 atoms in the conventional cell
Cell: a = 7.241 Å
Li ×4 at 0.5000 0.0000 0.0000
Ho ×4 at 0.0000 0.0000 0.0000
Sn ×8 at 0.7500 0.2500 0.2500
Volume 94.9 Å³ per formula unit, formation energy -183 kJ/mol

### CrNb4Se8
Space group P6_3/mmc (No. 194), 26 atoms in the conventional cell
Cell: a = 6.909 Å, c = 13.573 Å
Nb ×2 at 0.0000 0.0000 0.5000
Nb ×6 at 0.0000 0.5000 0.0000
Cr ×2 at 0.0000 0.0000 0.7500
Se ×12 at 0.1679 0.3358 0.3765
Se ×4 at 0.6667 0.3333 0.3778
Volume 280.5 Å³ per formula unit, formation energy -1028 kJ/mol

### NaBeSb
Space group F-43m (No. 216), 12 atoms in the conventional cell
Cell: a = 6.156 Å
Na ×4 at 0.7500 0.2500 0.7500
Be ×4 at 0.5000 0.5000 0.5000
Sb ×4 at 0.2500 0.7500 0.2500
Volume 58.3 Å³ per formula unit, formation energy -46 kJ/mol